## Relaxed crystal structure (computed, ±3 kJ/mol per atom)

NaEuMo2O8
Space group I-4 (No. 82), 24 atoms in the conventional cell
Cell: a = 5.211 Å, c = 11.327 Å
Na ×2 at 0.0000 0.5000 0.2500; neighbours 8 O at 2.46–2.50 Å
Eu ×2 at 0.5000 0.5000 0.5000; neighbours 8 O at 2.40–2.42 Å
Mo ×2 at 0.0000 0.0000 0.5000; neighbours 4 O at 1.77 Å
Mo ×2 at 0.5000 0.0000 0.2500; neighbours 4 O at 1.77 Å
O ×8 at 0.7588 0.6450 0.6620; neighbours 1 Mo at 1.77 Å, 1 Eu at 2.40 Å, 1 Na at 2.50 Å
O ×8 at 0.8442 0.7562 0.4176; neighbours 1 Mo at 1.77 Å, 1 Eu at 2.42 Å, 1 Na at 2.46 Å
Volume 153.8 Å³ per formula unit, formation energy -2852 kJ/mol
Same arrangement of atoms: PbThV2O8, LiCeMo2O8, AgCr2BiO8